## Crystal structures (calculated, machine-learned potential, ±0.7 kcal/mol per atom)

Sr2GaSb2O7
Space group C2 (No. 5), 48 atoms in the conventional cell
Cell: a = 22.539 Å, b = 5.628 Å, c = 5.853 Å, β = 102.37 °
Sr ×4 at 0.6554 0.4939 0.1625; neighbours 8 O at 2.39–2.82 Å
Sr ×4 at 0.6604 0.9804 0.7369; neighbours 8 O at 2.51–3.35 Å
Ga ×4 at 0.7574 0.4755 0.6806; neighbours 4 O at 1.77–1.88 Å
Sb ×4 at 0.9289 0.4940 0.8441; neighbours 5 O at 2.00–2.33 Å
Sb ×4 at 0.5629 0.4914 0.6118; neighbours 4 O at 1.94–2.00 Å
O ×4 at 0.5816 0.2549 0.8584; neighbours 2 Sb at 1.94–2.33 Å, 2 Sr at 2.55–2.57 Å
O ×4 at 0.7474 0.1611 0.5848; neighbours 2 Ga at 1.86 Å, 2 Sr at 2.53 Å
O ×4 at 0.5762 0.7284 0.8600; neighbours 2 Sb at 1.95–2.31 Å, 2 Sr at 2.59 Å
O ×4 at 0.7929 0.0758 0.1457; neighbours 1 Ga at 1.77 Å, 2 Sr at 2.39–2.54 Å
O ×4 at 0.9029 0.7584 0.5821; neighbours 2 Sb at 1.99–2.13 Å, 2 Sr at 2.56–2.61 Å
O ×4 at 0.9043 0.2276 0.5841; neighbours 2 Sb at 2.00–2.12 Å, 2 Sr at 2.55–2.57 Å
O ×4 at 0.8397 0.4941 0.8351; neighbours 1 Ga at 1.88 Å, 1 Sb at 2.00 Å, 4 Sr at 2.51–3.35 Å
Volume 181.3 Å³ per formula unit, formation energy -612 kcal/mol

ScGaO3
Space group P6_3cm (No. 185), 30 atoms in the conventional cell
Cell: a = 5.700 Å, c = 11.484 Å
Sc ×4 at 0.6667 0.3333 0.7385; neighbours 7 O at 2.13–2.46 Å
Sc ×2 at 0.0000 0.0000 0.7758; neighbours 7 O at 2.12–2.32 Å
Ga ×6 at 0.6661 0.6661 0.0034; neighbours 5 O at 1.90–1.93 Å
O ×6 at 0.6935 0.6935 0.1705; neighbours 1 Ga at 1.93 Å, 3 Sc at 2.12 Å
O ×6 at 0.6394 0.6394 0.8382; neighbours 1 Ga at 1.90 Å, 3 Sc at 2.16–2.18 Å
O ×4 at 0.6667 0.3333 0.5240; neighbours 3 Ga at 1.91 Å, 1 Sc at 2.46 Å
O ×2 at 0.0000 0.0000 0.9776; neighbours 3 Ga at 1.93 Å, 1 Sc at 2.32 Å
Volume 53.9 Å³ per formula unit, formation energy -361 kcal/mol

Sr2ScGaO5
Space group Ima2 (No. 46), 36 atoms in the conventional cell
Cell: a = 15.054 Å, b = 5.908 Å, c = 5.675 Å
Sr ×8 at 0.8886 0.0212 0.0060; neighbours 8 O at 2.49–3.05 Å
Sc ×4 at 0.5000 0.5000 0.9998; neighbours 6 O at 2.05–2.21 Å
Ga ×4 at 0.7500 0.5727 0.0311; neighbours 4 O at 1.82–1.89 Å
O ×8 at 0.5120 0.7532 0.7515; neighbours 2 Sc at 2.05 Å, 4 Sr at 2.61–2.70 Å
O ×8 at 0.8560 0.0663 0.4783; neighbours 1 Ga at 1.82 Å, 1 Sc at 2.21 Å, 3 Sr at 2.49–3.05 Å
O ×4 at 0.7500 0.8420 0.8530; neighbours 2 Ga at 1.88 Å, 2 Sr at 2.50 Å
Volume 126.2 Å³ per formula unit, formation energy -666 kcal/mol

Y3Sc2Ga3O12
Space group Ia-3d (No. 230), 160 atoms in the conventional cell
Cell: a = 12.438 Å
Y ×24 at 0.1250 0.0000 0.2500; neighbours 8 O at 2.36–2.43 Å
Sc ×16 at 0.0000 0.0000 0.0000; neighbours 6 O at 2.09 Å
Ga ×24 at 0.3750 0.0000 0.2500; neighbours 4 O at 1.84 Å
O ×96 at 0.0954 0.1912 0.2781; neighbours 1 Ga at 1.84 Å, 1 Sc at 2.09 Å, 2 Y at 2.36–2.43 Å
Volume 240.5 Å³ per formula unit, formation energy -1577 kcal/mol

Ga2Se2O7
Space group Pccn (No. 56), 88 atoms in the conventional cell
Cell: a = 6.546 Å, b = 12.593 Å, c = 13.180 Å
Ga ×8 at 0.4730 0.8774 0.9743; neighbours 6 O at 1.90–2.09 Å
Ga ×4 at 0.2500 0.7500 0.7931; neighbours 4 O at 1.81–1.86 Å
Ga ×4 at 0.7500 0.7500 0.8329; neighbours 6 O at 1.86–2.12 Å
Se ×8 at 0.5203 0.6332 0.0384; neighbours 3 O at 1.67–1.73 Å
Se ×8 at 0.5073 0.9487 0.2193; neighbours 3 O at 1.67–1.74 Å
O ×8 at 0.5139 0.9760 0.0903; neighbours 1 Se at 1.74 Å, 2 Ga at 1.99–2.03 Å
O ×8 at 0.4848 0.7612 0.0669; neighbours 1 Se at 1.67 Å, 1 Ga at 1.91 Å
O ×8 at 0.4824 0.7956 0.8535; neighbours 3 Ga at 1.81–1.90 Å
O ×8 at 0.7134 0.6352 0.9490; neighbours 1 Se at 1.73 Å, 2 Ga at 2.09–2.12 Å
O ×8 at 0.2927 0.8736 0.2184; neighbours 1 Se at 1.69 Å, 1 Ga at 1.86 Å
O ×8 at 0.3236 0.6059 0.9581; neighbours 1 Se at 1.70 Å, 1 Ga at 1.96 Å
O ×8 at 0.6986 0.8615 0.2305; neighbours 1 Se at 1.67 Å, 1 Ga at 1.98 Å
Volume 135.8 Å³ per formula unit, formation energy -388 kcal/mol

TlGaSe2O8
Space group P321 (No. 150), 12 atoms in the conventional cell
Cell: a = 4.937 Å, c = 8.570 Å
Tl ×1 at 0.0000 0.0000 0.0000; neighbours 6 O at 2.98 Å
Ga ×1 at 0.0000 0.0000 0.5000; neighbours 6 O at 1.97 Å
Se ×2 at 0.3333 0.6667 0.7107; neighbours 4 O at 1.61–1.64 Å
O ×6 at 0.0515 0.3280 0.6487; neighbours 1 Se at 1.64 Å, 1 Ga at 1.97 Å
O ×2 at 0.3333 0.6667 0.8988; neighbours 1 Se at 1.61 Å, 3 Tl at 2.98 Å
Volume 180.9 Å³ per formula unit, formation energy -298 kcal/mol